# Relaxed crystal structure (calculated, from a machine-learned potential, ±0.03 eV per atom)

SbPO4
Space group Cc (No. 9), 96 atoms in the conventional cell
Cell: a = 17.935 Å, b = 5.149 Å, c = 18.720 Å, β = 117.93 °
Sb ×4 at 0.3929 0.7567 0.9761; neighbours 4 O at 1.98–2.37 Å
Sb ×4 at 0.1070 0.2863 0.5344; neighbours 3 O at 1.98–2.12 Å
Sb ×4 at 0.2346 0.2549 0.9983; neighbours 4 O at 2.04–2.19 Å
Sb ×4 at 0.9948 0.8182 0.7428; neighbours 4 O at 2.02–2.28 Å
P ×4 at 0.7938 0.2870 0.1202; neighbours 4 O at 1.50–1.60 Å
P ×4 at 0.0147 0.6441 0.3873; neighbours 4 O at 1.47–1.66 Å
P ×4 at 0.1958 0.7866 0.8743; neighbours 4 O at 1.50–1.57 Å
P ×4 at 0.9993 0.3458 0.6147; neighbours 4 O at 1.49–1.58 Å
O ×4 at 0.2057 0.4987 0.8936; neighbours 1 P at 1.52 Å, 1 Sb at 2.18 Å
O ×4 at 0.5715 0.0139 0.1037; neighbours 1 P at 1.58 Å, 1 Sb at 1.98 Å
O ×4 at 0.1067 0.6273 0.4705; neighbours 1 P at 1.66 Å, 2 Sb at 2.12–2.19 Å
O ×4 at 0.2836 0.9052 0.8925; neighbours 1 P at 1.57 Å, 1 Sb at 2.00 Å
O ×4 at 0.0223 0.4322 0.3351; neighbours 1 P at 1.51 Å, 1 Sb at 2.02 Å
O ×4 at 0.9167 0.5917 0.0341; neighbours 1 P at 1.57 Å, 1 Sb at 1.98 Å
O ×4 at 0.9983 0.0878 0.8562; neighbours 1 P at 1.47 Å
O ×4 at 0.9570 0.5463 0.4223; neighbours 1 P at 1.55 Å, 1 Sb at 2.11 Å
O ×4 at 0.1719 0.9337 0.9343; neighbours 1 P at 1.57 Å, 1 Sb at 2.04 Å
O ×4 at 0.8579 0.7179 0.7075; neighbours 1 P at 1.50 Å, 1 Sb at 2.28 Å
O ×4 at 0.7367 0.5323 0.0964; neighbours 1 P at 1.55 Å, 1 Sb at 2.15 Å
O ×4 at 0.8298 0.2339 0.0624; neighbours 1 P at 1.52 Å, 1 Sb at 2.37 Å
O ×4 at 0.1303 0.1575 0.2889; neighbours 1 P at 1.50 Å, 1 Sb at 2.17 Å
O ×4 at 0.0110 0.0584 0.6191; neighbours 1 P at 1.49 Å
O ×4 at 0.2229 0.4318 0.5991; neighbours 1 P at 1.60 Å, 1 Sb at 2.00 Å
O ×4 at 0.9947 0.5301 0.1860; neighbours 1 P at 1.52 Å, 1 Sb at 2.08 Å
Volume 95.5 Å³ per formula unit, formation energy -11.98 eV per formula unit